Average Ca voltages between lowest structures, 0 K (computed, from a machine-learned potential, ±0.12 V)

composition without Ca  step                 Ca per unit of it  voltage against Ca metal (V)
SbI3                    SbI3 to Ca3SbI3      0 to 3             1.69
CoN2                    Ca2CoN2 to Ca5Co2N4  2 to 2.5           0.55
CrN3                    Ca2CrN3 to Ca3CrN3   2 to 3             0.55
FeN2                    Ca2FeN2 to Ca5Fe2N4  2 to 2.5           0.04

* * *

| composition without Ca | step | Ca per unit of it | voltage against Ca metal (V) |
| --- | --- | --- | --- |
| LiMnN | LiMnN to Li2CaMn2N2 | 0 to 0.5 | 0.59 |
| MnN2 | CaMnN2 to Ca3Mn2N4 | 1 to 1.5 | 0.91 |
| MnN2 | Ca3Mn2N4 to Ca2MnN2 | 1.5 to 2 | 0.48 |